# Crystal structure (computed, machine-learned potential, ±0.05 eV/atom)

### CaPdIn
Space group Pnma (No. 62), 12 atoms in the conventional cell
Cell: a = 7.250 Å, b = 4.339 Å, c = 8.410 Å
Ca ×4 at 0.5319 0.7500 0.3219
In ×4 at 0.3541 0.2500 0.0627
Pd ×4 at 0.2320 0.2500 0.3725
Volume 66.1 Å³ per formula unit, formation energy -0.739 eV/atom